Crystal structures (calculated, machine-learned potential, ±5 kJ/mol per atom)

### LiTlZr5F22
Space group P4/nbm (No. 125), 58 atoms in the conventional cell, origin choice 2
Cell: a = 7.987 Å, c = 11.545 Å
Li ×2 at 0.2500 0.7500 0.0000; neighbours 4 F at 1.87 Å
Zr ×8 at 0.9300 0.0700 0.2533; neighbours 8 F at 2.00–2.22 Å
Zr ×2 at 0.2500 0.2500 0.5000; neighbours 8 F at 2.09 Å
Tl ×2 at 0.2500 0.2500 0.0000
F ×8 at 0.8909 0.1091 0.0846; neighbours 1 Li at 1.87 Å, 1 Zr at 2.00 Å
F ×16 at 0.0488 0.1641 0.4011; neighbours 2 Zr at 2.09 Å
F ×16 at 0.0364 0.3197 0.2123; neighbours 2 Zr at 2.07–2.22 Å
F ×4 at 0.2500 0.7500 0.2981; neighbours 2 Zr at 2.10 Å
Volume 368.2 Å³ per formula unit, formation energy -10628 kJ/mol

### SmSnF7
Space group P2_1/c (No. 14), 36 atoms in the conventional cell
Cell: a = 9.023 Å, b = 5.602 Å, c = 12.132 Å, β = 118.03 °
Sm ×4 at 0.1880 0.7583 0.7647; neighbours 8 F at 2.23–2.40 Å
Sn ×4 at 0.2732 0.2444 0.0427; neighbours 6 F at 1.95 Å
F ×4 at 0.2814 0.9523 0.9567; neighbours 1 Sn at 1.96 Å, 1 Sm at 2.34 Å
F ×4 at 0.2896 0.0534 0.4179; neighbours 1 Sn at 1.95 Å, 1 Sm at 2.40 Å
F ×4 at 0.4828 0.7307 0.3612; neighbours 1 Sn at 1.95 Å, 1 Sm at 2.35 Å
F ×4 at 0.9711 0.7392 0.5532; neighbours 1 Sn at 1.95 Å, 1 Sm at 2.39 Å
F ×4 at 0.2580 0.0495 0.1711; neighbours 1 Sn at 1.96 Å, 1 Sm at 2.31 Å
F ×4 at 0.7293 0.0252 0.3629; neighbours 1 Sn at 1.95 Å, 1 Sm at 2.35 Å
F ×4 at 0.0350 0.0945 0.7312; neighbours 2 Sm at 2.23–2.26 Å
Volume 135.3 Å³ per formula unit, formation energy -3003 kJ/mol

### Bi9Rh2Br3
Space group P2_1/m (No. 11), 84 atoms in the conventional cell
Cell: a = 9.154 Å, b = 13.655 Å, c = 19.755 Å, β = 99.81 °
Bi ×2 at 0.7907 0.7500 0.8657; neighbours 2 Rh at 2.86 Å, 6 Bi at 3.26–3.42 Å
Bi ×4 at 0.9677 0.3642 0.9007; neighbours 1 Rh at 2.77 Å, 3 Bi at 3.12–3.19 Å, 3 Br at 3.40–3.59 Å
Bi ×4 at 0.9870 0.5338 0.6174; neighbours 2 Rh at 2.79–2.81 Å, 2 Br at 3.46–3.48 Å
Bi ×4 at 0.2824 0.8655 0.7583; neighbours 1 Rh at 2.79 Å, 3 Bi at 3.15–3.24 Å, 1 Br at 3.55 Å
Bi ×4 at 0.4226 0.4678 0.8882; neighbours 2 Rh at 2.77 Å, 1 Bi at 3.01 Å, 3 Br at 3.45–3.48 Å
Bi ×2 at 0.4608 0.2500 0.8014; neighbours 2 Rh at 2.84 Å, 1 Bi at 3.24 Å, 4 Br at 3.37–3.57 Å
Bi ×4 at 0.7532 0.5332 0.4430; neighbours 2 Rh at 2.77–2.84 Å, 3 Br at 3.42–3.52 Å
Bi ×2 at 0.9809 0.7500 0.3850; neighbours 2 Rh at 2.86 Å, 3 Br at 3.40–3.50 Å
Bi ×4 at 0.7281 0.5385 0.9489; neighbours 2 Rh at 2.81–2.83 Å, 2 Bi at 3.01–3.42 Å, 2 Br at 3.39–3.52 Å
Bi ×4 at 0.5366 0.0352 0.7137; neighbours 2 Rh at 2.79–2.81 Å, 1 Bi at 2.99 Å, 2 Br at 3.42–3.52 Å
Bi ×2 at 0.6972 0.2500 0.9462; neighbours 2 Rh at 2.85 Å, 2 Bi at 3.18 Å, 3 Br at 3.49–3.51 Å
Bi ×2 at 0.5635 0.7500 0.7175; neighbours 2 Rh at 2.85 Å, 3 Bi at 3.24–3.29 Å, 3 Br at 3.36–3.44 Å
Bi ×4 at 0.1643 0.0376 0.2206; neighbours 2 Rh at 2.78–2.83 Å, 2 Bi at 2.99–3.42 Å, 3 Br at 3.42–3.57 Å
Bi ×2 at 0.5524 0.2500 0.1098; neighbours 2 Rh at 2.82 Å, 3 Bi at 3.20–3.26 Å, 1 Br at 3.42 Å
Bi ×2 at 0.7890 0.2500 0.4370; neighbours 2 Rh at 2.81 Å, 3 Bi at 3.20–3.24 Å
Bi ×4 at 0.2916 0.6354 0.4327; neighbours 1 Rh at 2.78 Å, 2 Bi at 3.13–3.20 Å, 2 Br at 3.41–3.60 Å
Bi ×2 at 0.7971 0.2500 0.7697; neighbours 2 Rh at 2.84 Å, 3 Bi at 3.19–3.24 Å
Bi ×2 at 0.8515 0.7500 0.5302; neighbours 2 Rh at 2.84 Å, 1 Bi at 3.24 Å, 4 Br at 3.28–3.53 Å
Rh ×4 at 0.0374 0.6027 0.4891; neighbours 8 Bi at 2.77–2.86 Å, 1 Rh at 2.94 Å
Rh ×4 at 0.6746 0.3986 0.8433; neighbours 8 Bi at 2.77–2.85 Å, 1 Rh at 2.93 Å
Rh ×4 at 0.5754 0.8980 0.8199; neighbours 8 Bi at 2.78–2.86 Å, 1 Rh at 2.93 Å
Br ×4 at 0.8670 0.6053 0.2394; neighbours 7 Bi at 3.40–3.57 Å
Br ×2 at 0.0784 0.2500 0.3015; neighbours 6 Bi at 3.28–3.47 Å
Br ×2 at 0.3942 0.2500 0.6283; neighbours 7 Bi at 3.37–3.53 Å
Br ×4 at 0.5598 0.8922 0.5737; neighbours 7 Bi at 3.41–3.60 Å
Br ×2 at 0.6810 0.7500 0.0451; neighbours 9 Bi at 3.42–3.57 Å
Br ×4 at 0.8778 0.3940 0.0825; neighbours 5 Bi at 3.39–3.59 Å
Volume 405.5 Å³ per formula unit, formation energy -367 kJ/mol

### H2Si2O3
Space group P1 (No. 1), 70 atoms in the conventional cell
Cell: a = 8.590 Å, b = 9.551 Å, c = 13.091 Å, α = 78.01 °, β = 75.07 °, γ = 74.35 °
Si: neighbours 2 to 3 O at 1.58–2.08 Å, 0 to 1 Si at 2.53 Å, 0 to 1 H at 1.45–1.46 Å
H: neighbours 0 to 1 Si at 1.45–1.46 Å, 0 to 1 O at 0.97–1.03 Å
O: neighbours 1 to 2 Si at 1.58–2.08 Å, 0 to 1 H at 0.97–1.03 Å
Volume 98.8 Å³ per formula unit, formation energy -1169 kJ/mol